Crystal structure (computed, ±3 kJ/mol per atom)

### Li6Co3NiP6O24
Space group P1 (No. 1), 40 atoms in the conventional cell
Cell: a = 8.138 Å, b = 8.183 Å, c = 8.699 Å, α = 90.11 °, β = 116.39 °, γ = 119.50 °
Li ×1 at 0.8119 0.0486 0.1337; neighbours 4 O at 1.96–2.24 Å
Li ×1 at 0.6040 0.4174 0.3606; neighbours 4 O at 1.90–2.03 Å
Li ×1 at 0.1792 0.7548 0.3719; neighbours 4 O at 1.93–2.03 Å
Li ×1 at 0.3949 0.5574 0.6341; neighbours 4 O at 1.88–2.01 Å
Li ×1 at 0.1827 0.9252 0.8608; neighbours 4 O at 1.91–2.32 Å
Li ×1 at 0.8180 0.2197 0.6273; neighbours 4 O at 1.91–2.08 Å
Co ×1 at 0.3033 0.1440 0.4588; neighbours 6 O at 1.90–2.12 Å
Co ×1 at 0.7071 0.3466 0.0615; neighbours 6 O at 1.84–2.05 Å
Co ×1 at 0.2911 0.6314 0.9347; neighbours 6 O at 1.82–2.05 Å
Ni ×1 at 0.6885 0.8315 0.5385; neighbours 6 O at 1.86–2.11 Å
P ×1 at 0.2099 0.4483 0.2524; neighbours 4 O at 1.52–1.55 Å
P ×1 at 0.7916 0.7485 0.2539; neighbours 4 O at 1.51–1.56 Å
P ×1 at 0.5007 0.0265 0.2528; neighbours 4 O at 1.51–1.56 Å
P ×1 at 0.5002 0.9436 0.7446; neighbours 4 O at 1.52–1.55 Å
P ×1 at 0.2097 0.2320 0.7549; neighbours 4 O at 1.52–1.56 Å
P ×1 at 0.7868 0.5329 0.7427; neighbours 4 O at 1.52–1.55 Å
O ×1 at 0.7809 0.4827 0.9104; neighbours 1 P at 1.53 Å, 1 Co at 1.84 Å
O ×1 at 0.6247 0.0930 0.9227; neighbours 1 P at 1.52 Å, 1 Li at 1.97 Å, 1 Co at 2.03 Å
O ×1 at 0.3058 0.3231 0.3031; neighbours 1 P at 1.53 Å, 1 Li at 1.95 Å, 1 Co at 2.00 Å
O ×1 at 0.3959 0.2637 0.9350; neighbours 1 P at 1.52 Å, 1 Co at 1.98 Å, 1 Li at 2.32 Å
O ×1 at 0.9747 0.3346 0.2134; neighbours 1 P at 1.52 Å, 1 Li at 1.96 Å, 1 Co at 2.04 Å
O ×1 at 0.3447 0.6358 0.4071; neighbours 1 P at 1.55 Å, 2 Li at 1.95–2.01 Å, 1 Ni at 2.11 Å
O ×1 at 0.9814 0.9625 0.3118; neighbours 1 P at 1.53 Å, 1 Li at 1.97 Å, 1 Co at 1.97 Å
O ×1 at 0.8621 0.6088 0.2401; neighbours 1 P at 1.54 Å, 1 Li at 1.93 Å, 1 Co at 2.05 Å
O ×1 at 0.6252 0.2371 0.2449; neighbours 1 P at 1.53 Å, 1 Li at 1.90 Å, 1 Co at 2.04 Å
O ×1 at 0.3154 0.9574 0.5994; neighbours 1 P at 1.53 Å, 1 Co at 1.97 Å, 1 Li at 2.03 Å
O ×1 at 0.6707 0.9798 0.6911; neighbours 1 P at 1.55 Å, 1 Ni at 1.90 Å, 1 Li at 1.97 Å
O ×1 at 0.2928 0.2890 0.6207; neighbours 1 P at 1.56 Å, 1 Co at 1.90 Å, 1 Li at 1.91 Å
O ×1 at 0.7189 0.6937 0.3947; neighbours 1 P at 1.56 Å, 1 Ni at 1.86 Å, 1 Li at 1.94 Å
O ×1 at 0.3343 0.9933 0.3073; neighbours 1 P at 1.53 Å, 1 Co at 1.98 Å, 1 Li at 1.98 Å
O ×1 at 0.6846 0.0075 0.3996; neighbours 1 P at 1.56 Å, 1 Ni at 1.89 Å, 1 Li at 2.08 Å
O ×1 at 0.3875 0.7360 0.7625; neighbours 1 P at 1.53 Å, 1 Li at 1.88 Å, 1 Co at 2.00 Å
O ×1 at 0.1321 0.3669 0.7645; neighbours 1 P at 1.54 Å, 1 Li at 1.91 Å, 1 Co at 2.02 Å
O ×1 at 0.0243 0.0180 0.6933; neighbours 1 P at 1.52 Å, 1 Li at 1.91 Å, 1 Ni at 2.06 Å
O ×1 at 0.6489 0.3414 0.5907; neighbours 1 P at 1.55 Å, 2 Li at 1.99–2.03 Å, 1 Co at 2.12 Å
O ×1 at 0.0210 0.6427 0.7806; neighbours 1 P at 1.52 Å, 1 Li at 1.93 Å, 1 Co at 2.05 Å
O ×1 at 0.6082 0.7228 0.0772; neighbours 1 P at 1.51 Å, 1 Co at 2.00 Å, 1 Li at 2.24 Å
O ×1 at 0.6921 0.6605 0.6905; neighbours 1 P at 1.54 Å, 1 Ni at 1.93 Å, 1 Li at 1.93 Å
O ×1 at 0.3807 0.8875 0.0702; neighbours 1 P at 1.51 Å, 1 Li at 1.97 Å, 1 Co at 2.01 Å
O ×1 at 0.2136 0.5047 0.0861; neighbours 1 P at 1.53 Å, 1 Co at 1.82 Å
Volume 433.2 Å³ per formula unit, formation energy -8504 kJ/mol

* * *

Crystal structures

### Li2CoNiP2O8
Space group P2_1/m (No. 11), 28 atoms in the conventional cell
Cell: a = 4.660 Å, b = 5.856 Å, c = 10.055 Å, β = 90.08 °
Li ×2 at 0.5000 0.0000 0.5000; neighbours 6 O at 2.07–2.12 Å
Li ×2 at 0.0000 0.0000 0.0000; neighbours 6 O at 2.07–2.15 Å
Co ×2 at 0.5192 0.7500 0.7761; neighbours 6 O at 2.04–2.16 Å
Ni ×2 at 0.0171 0.2500 0.7230; neighbours 6 O at 2.02–2.13 Å
P ×2 at 0.9179 0.2500 0.4082; neighbours 4 O at 1.52–1.56 Å
P ×2 at 0.4164 0.7500 0.0958; neighbours 4 O at 1.52–1.56 Å
O ×2 at 0.2049 0.7500 0.4500; neighbours 1 P at 1.54 Å, 1 Ni at 2.02 Å, 2 Li at 2.07 Å
O ×2 at 0.2430 0.2500 0.4044; neighbours 1 P at 1.52 Å, 2 Li at 2.12 Å, 1 Co at 2.13 Å
O ×2 at 0.7422 0.7500 0.1006; neighbours 1 P at 1.52 Å, 1 Ni at 2.10 Å, 2 Li at 2.15 Å
O ×2 at 0.7038 0.2500 0.0463; neighbours 1 P at 1.53 Å, 2 Li at 2.07 Å, 1 Co at 2.07 Å
O ×4 at 0.7788 0.0422 0.3364; neighbours 1 P at 1.56 Å, 1 Ni at 2.05 Å, 1 Li at 2.11 Å, 1 Co at 2.16 Å
O ×4 at 0.2759 0.5429 0.1673; neighbours 1 P at 1.56 Å, 1 Co at 2.04 Å, 1 Li at 2.13 Å, 1 Ni at 2.13 Å
Volume 137.2 Å³ per formula unit, formation energy -3123 kJ/mol

### Li4Co2Ni3TiP6O24
Space group P1 (No. 1), 40 atoms in the conventional cell
Cell: a = 8.299 Å, b = 8.326 Å, c = 8.456 Å, α = 61.01 °, β = 60.78 °, γ = 61.89 °
Li ×1 at 0.7406 0.1497 0.3651; neighbours 5 O at 1.95–2.17 Å
Li ×1 at 0.2684 0.9176 0.6106; neighbours 4 O at 1.91–2.32 Å
Li ×1 at 0.5943 0.2652 0.8978; neighbours 4 O at 1.96–2.16 Å
Li ×1 at 0.9104 0.6101 0.2843; neighbours 4 O at 2.00–2.33 Å
Ti ×1 at 0.8575 0.8406 0.8495; neighbours 6 O at 1.81–2.11 Å
Co ×1 at 0.0252 0.9894 0.0085; neighbours 5 O at 2.05–2.35 Å
Co ×1 at 0.4907 0.5058 0.4974; neighbours 6 O at 2.02–2.22 Å
Ni ×1 at 0.1453 0.1562 0.1460; neighbours 6 O at 1.99–2.08 Å
Ni ×1 at 0.3630 0.3544 0.3498; neighbours 6 O at 2.02–2.20 Å
Ni ×1 at 0.6339 0.6401 0.6533; neighbours 6 O at 1.97–2.30 Å
P ×1 at 0.2393 0.5596 0.9692; neighbours 4 O at 1.50–1.60 Å
P ×1 at 0.5572 0.9620 0.2433; neighbours 4 O at 1.51–1.59 Å
P ×1 at 0.9343 0.2437 0.5405; neighbours 4 O at 1.51–1.57 Å
P ×1 at 0.0604 0.7410 0.4503; neighbours 4 O at 1.51–1.56 Å
P ×1 at 0.4495 0.0423 0.7491; neighbours 4 O at 1.51–1.55 Å
P ×1 at 0.7510 0.4343 0.0378; neighbours 4 O at 1.50–1.55 Å
O ×1 at 0.1307 0.2504 0.4993; neighbours 1 P at 1.52 Å, 1 Ni at 2.05 Å, 1 Li at 2.32 Å
O ×1 at 0.3011 0.5567 0.1109; neighbours 1 P at 1.50 Å, 1 Ni at 2.02 Å
O ×1 at 0.1010 0.8931 0.2507; neighbours 1 P at 1.53 Å, 1 Ni at 2.07 Å, 1 Co at 2.10 Å
O ×1 at 0.5719 0.1000 0.3008; neighbours 1 P at 1.52 Å, 1 Li at 1.98 Å, 1 Ni at 2.09 Å
O ×1 at 0.0167 0.8184 0.6074; neighbours 1 P at 1.56 Å, 1 Ti at 1.86 Å
O ×1 at 0.2385 0.5639 0.4690; neighbours 1 P at 1.53 Å, 1 Co at 2.02 Å, 1 Ni at 2.03 Å
O ×1 at 0.2515 0.0966 0.8957; neighbours 1 P at 1.51 Å, 1 Co at 2.06 Å, 1 Ni at 2.07 Å
O ×1 at 0.4905 0.2212 0.5763; neighbours 1 P at 1.53 Å, 1 Li at 2.02 Å, 1 Co at 2.13 Å, 1 Ni at 2.20 Å
O ×1 at 0.1108 0.4334 0.0736; neighbours 1 P at 1.50 Å, 1 Ni at 1.99 Å, 1 Li at 2.33 Å
O ×1 at 0.5995 0.4511 0.2322; neighbours 1 P at 1.53 Å, 1 Ni at 2.07 Å, 1 Co at 2.16 Å, 1 Li at 2.17 Å
O ×1 at 0.1119 0.7778 0.8905; neighbours 1 P at 1.60 Å, 1 Ti at 2.09 Å, 1 Li at 2.10 Å, 1 Co at 2.10 Å
O ×1 at 0.4238 0.0783 0.1260; neighbours 1 P at 1.51 Å, 1 Ni at 2.03 Å, 1 Li at 2.16 Å
O ×1 at 0.6162 0.9584 0.8293; neighbours 1 P at 1.55 Å, 1 Ti at 1.82 Å
O ×1 at 0.9017 0.2348 0.0804; neighbours 1 P at 1.53 Å, 1 Li at 2.05 Å, 1 Co at 2.05 Å, 1 Ni at 2.08 Å
O ×1 at 0.4057 0.5142 0.7871; neighbours 1 P at 1.55 Å, 1 Li at 2.03 Å, 1 Ni at 2.14 Å, 1 Co at 2.22 Å
O ×1 at 0.8364 0.6015 0.9478; neighbours 1 P at 1.55 Å, 1 Ti at 1.81 Å
O ×1 at 0.4938 0.7910 0.4192; neighbours 1 P at 1.55 Å, 1 Li at 2.02 Å, 1 Co at 2.14 Å, 1 Ni at 2.30 Å
O ×1 at 0.7696 0.8711 0.1155; neighbours 1 P at 1.59 Å, 1 Li at 2.09 Å, 1 Ti at 2.11 Å, 1 Co at 2.35 Å
O ×1 at 0.7659 0.4389 0.5221; neighbours 1 P at 1.56 Å, 1 Li at 2.00 Å, 1 Ni at 2.03 Å, 1 Co at 2.17 Å
O ×1 at 0.9428 0.1683 0.4059; neighbours 1 P at 1.51 Å, 1 Li at 1.95 Å, 1 Ni at 2.03 Å
O ×1 at 0.4588 0.8886 0.6956; neighbours 1 P at 1.51 Å, 1 Li at 1.91 Å, 1 Ni at 1.97 Å
O ×1 at 0.8703 0.1131 0.7565; neighbours 1 P at 1.57 Å, 1 Ti at 2.05 Å, 1 Li at 2.08 Å
O ×1 at 0.6828 0.4481 0.8950; neighbours 1 P at 1.50 Å, 1 Li at 1.96 Å, 1 Ni at 1.98 Å
O ×1 at 0.8871 0.6962 0.4837; neighbours 1 P at 1.51 Å, 1 Ni at 2.01 Å, 1 Li at 2.03 Å
Volume 424.5 Å³ per formula unit, formation energy -8898 kJ/mol

### Li4Co3Ni2Sb3O16
Space group Cm (No. 8), 56 atoms in the conventional cell
Cell: a = 10.025 Å, b = 5.910 Å, c = 9.420 Å, β = 90.52 °
Li ×2 at 0.8307 0.5000 0.2217; neighbours 6 O at 1.88–2.37 Å
Li ×2 at 0.6355 0.5000 0.0415; neighbours 6 O at 1.86–2.31 Å
Li ×2 at 0.5140 0.5000 0.4879; neighbours 4 O at 1.80–1.95 Å
Li ×2 at 0.1623 0.5000 0.5915; neighbours 4 O at 1.96–1.99 Å
Co ×2 at 0.6621 0.5000 0.7772; neighbours 6 O at 1.91–1.94 Å
Co ×4 at 0.0800 0.2544 0.2780; neighbours 6 O at 1.91–1.96 Å
Ni ×2 at 0.8256 0.5000 0.5021; neighbours 6 O at 1.99–2.20 Å
Ni ×2 at 0.1498 0.5000 0.0143; neighbours 6 O at 2.01–2.11 Å
Sb ×4 at 0.9091 0.2499 0.7894; neighbours 6 O at 1.94–2.01 Å
Sb ×2 at 0.3282 0.5000 0.2735; neighbours 6 O at 1.97–1.99 Å
O ×4 at 0.9170 0.2394 0.3896; neighbours 2 Li at 1.95–2.37 Å, 1 Co at 1.95 Å, 1 Sb at 1.99 Å, 1 Ni at 2.09 Å
O ×2 at 0.9815 0.5000 0.6685; neighbours 1 Li at 1.96 Å, 2 Sb at 2.01 Å, 1 Ni at 2.20 Å
O ×2 at 0.8192 0.5000 0.8959; neighbours 1 Co at 1.92 Å, 2 Sb at 2.00 Å, 1 Li at 2.31 Å
O ×2 at 0.4951 0.5000 0.6772; neighbours 1 Li at 1.80 Å, 1 Co at 1.91 Å, 2 Sb at 2.01 Å
O ×2 at 0.5013 0.5000 0.1759; neighbours 1 Li at 1.86 Å, 2 Co at 1.95 Å, 1 Sb at 1.97 Å
O ×4 at 0.7517 0.2775 0.6640; neighbours 1 Co at 1.92 Å, 1 Sb at 1.97 Å, 1 Li at 1.99 Å, 1 Ni at 2.15 Å
O ×2 at 0.3265 0.5000 0.8936; neighbours 2 Sb at 1.96 Å, 1 Ni at 2.11 Å
O ×2 at 0.6623 0.5000 0.3806; neighbours 2 Li at 1.80–2.27 Å, 2 Co at 1.96 Å, 1 Ni at 1.99 Å
O ×4 at 0.2327 0.2691 0.1565; neighbours 1 Co at 1.92 Å, 2 Li at 1.97–2.15 Å, 1 Sb at 1.99 Å, 1 Ni at 2.08 Å
O ×2 at 0.1598 0.5000 0.3838; neighbours 2 Co at 1.93 Å, 1 Li at 1.96 Å, 1 Sb at 1.99 Å
O ×4 at 0.0769 0.2305 0.8923; neighbours 1 Sb at 1.94 Å, 1 Co at 1.94 Å, 1 Li at 2.04 Å, 1 Ni at 2.09 Å
O ×2 at 0.0106 0.5000 0.1673; neighbours 1 Li at 1.88 Å, 2 Co at 1.91 Å, 1 Ni at 2.01 Å
Volume 279.0 Å³ per formula unit, formation energy -4443 kJ/mol